## Lowest-energy products of mixtures of solids, 0 K (calculated)

CaI2 + Ni: no products of lower energy found
PbSe2 + 4 Rb -> Pb + 2 Rb2Se   -151 ± 6 kcal/mol

PdF2 + ErF3: no products of lower energy found

ErF3 + TiF4: no products of lower energy found

25 Sb2O3 + 30 V → 38 Sb + 9 V2O3 + 12 VSbO4
Formation energies (kJ/mol): Sb2O3 -714.77; V 0.00; Sb 0.00; V2O3 -1234.40; VSbO4 -1218.40.
ΔE = 38×(0.00) + 9×(-1234.40) + 12×(-1218.40) − 25×(-714.77) − 30×(0.00) ≈ -7861 ± 80 kJ/mol